# Relaxed crystal structures (calculated, machine-learned potential, ±5 kJ/mol per atom)

### CuH16C3P3NO12
Space group P2_1/c (No. 14), 144 atoms in the conventional cell
Cell: a = 9.189 Å, b = 15.760 Å, c = 9.485 Å, β = 113.10 °
Cu ×4; neighbours 6 O at 1.95–2.34 Å
P ×4; neighbours 3 O at 1.50–1.58 Å, 1 C at 1.83 Å
P ×4; neighbours 3 O at 1.50–1.57 Å, 1 C at 1.83 Å
P ×4; neighbours 3 O at 1.50–1.56 Å, 1 C at 1.83 Å
H ×4; neighbours 1 C at 1.09 Å
H ×4; neighbours 1 C at 1.09 Å
H ×4; neighbours 1 C at 1.09 Å
H ×4; neighbours 1 C at 1.09 Å
H ×4; neighbours 1 C at 1.09 Å
H ×4; neighbours 1 C at 1.09 Å
H ×4; neighbours 1 O at 1.00 Å
H ×4; neighbours 1 O at 0.99 Å
H ×4; neighbours 1 O at 0.99 Å
H ×4; neighbours 1 O at 0.97 Å
H ×4; neighbours 1 O at 0.98 Å
H ×4; neighbours 1 O at 0.98 Å
H ×4; neighbours 1 O at 0.98 Å
H ×4; neighbours 1 O at 0.97 Å
H ×4; neighbours 1 O at 0.97 Å
H ×4; neighbours 1 N at 1.05 Å
C ×4; neighbours 2 H at 1.09 Å, 1 N at 1.49 Å, 1 P at 1.83 Å
C ×4; neighbours 2 H at 1.09 Å, 1 N at 1.49 Å, 1 P at 1.83 Å
C ×4; neighbours 2 H at 1.09 Å, 1 N at 1.50 Å, 1 P at 1.83 Å
N ×4; neighbours 1 H at 1.05 Å, 3 C at 1.49 Å
O ×4; neighbours 1 P at 1.50 Å, 1 Cu at 2.34 Å
O ×4; neighbours 1 H at 0.99 Å, 1 P at 1.58 Å
O ×4; neighbours 1 P at 1.50 Å
O ×4; neighbours 1 P at 1.50 Å
O ×4; neighbours 1 P at 1.52 Å
O ×4; neighbours 1 H at 1.00 Å, 1 P at 1.57 Å
O ×4; neighbours 1 P at 1.50 Å, 1 Cu at 1.96 Å
O ×4; neighbours 1 H at 0.99 Å, 1 P at 1.56 Å
O ×4; neighbours 1 P at 1.50 Å, 1 Cu at 1.95 Å
O ×4; neighbours 2 H at 0.97–0.98 Å, 1 Cu at 2.01 Å
O ×4; neighbours 2 H at 0.98 Å, 1 Cu at 2.34 Å
O ×4; neighbours 2 H at 0.97 Å, 1 Cu at 2.00 Å
Volume 315.9 Å³ per formula unit, formation energy -3891 kJ/mol

### CuH4C2N2S2O2
Space group Pnma (No. 62), 52 atoms in the conventional cell
Cell: a = 14.006 Å, b = 5.477 Å, c = 8.900 Å
Cu ×4; neighbours 2 N at 1.92 Å, 2 O at 2.05–2.08 Å, 2 S at 2.74 Å
H ×8; neighbours 1 O at 0.97 Å
H ×8; neighbours 1 O at 0.97 Å
C ×4; neighbours 1 N at 1.17 Å, 1 S at 1.64 Å
C ×4; neighbours 1 N at 1.16 Å, 1 S at 1.65 Å
S ×4; neighbours 1 C at 1.64 Å, 2 Cu at 2.74 Å
S ×4; neighbours 1 C at 1.65 Å
N ×4; neighbours 1 C at 1.17 Å, 1 Cu at 1.92 Å
N ×4; neighbours 1 C at 1.16 Å, 1 Cu at 1.93 Å
O ×4; neighbours 2 H at 0.97 Å, 1 Cu at 2.05 Å
O ×4; neighbours 2 H at 0.97 Å, 1 Cu at 2.08 Å
Volume 170.7 Å³ per formula unit, formation energy -414 kJ/mol

### Cu2H13C2NS2O11
Space group P2_1/c (No. 14), 124 atoms in the conventional cell
Cell: a = 6.871 Å, b = 16.806 Å, c = 12.343 Å, β = 123.08 °
Cu ×4; neighbours 6 O at 1.97–2.38 Å
Cu ×2; neighbours 4 O at 1.94–1.95 Å
Cu ×2; neighbours 6 O at 1.93–2.36 Å
H ×4; neighbours 1 O at 0.97 Å
H ×4; neighbours 1 O at 0.99 Å
H ×4; neighbours 1 O at 0.98 Å
H ×4; neighbours 1 O at 0.99 Å
H ×4; neighbours 1 O at 0.98 Å
H ×4; neighbours 1 N at 1.03 Å
H ×4; neighbours 1 N at 1.03 Å
H ×4; neighbours 1 C at 1.09 Å
H ×4; neighbours 1 C at 1.09 Å
H ×4; neighbours 1 C at 1.08 Å
H ×4; neighbours 1 C at 1.08 Å
H ×4; neighbours 1 C at 1.09 Å
H ×4; neighbours 1 C at 1.09 Å
C ×4; neighbours 3 H at 1.08 Å, 1 N at 1.48 Å
C ×4; neighbours 3 H at 1.08 Å, 1 N at 1.48 Å
S ×4; neighbours 4 O at 1.44–1.49 Å
S ×4; neighbours 4 O at 1.47 Å
N ×4; neighbours 2 H at 1.03 Å, 2 C at 1.48 Å
O ×4; neighbours 1 H at 0.97 Å, 3 Cu at 1.94–2.01 Å
O ×4; neighbours 1 S at 1.47 Å, 1 Cu at 2.38 Å
O ×4; neighbours 1 S at 1.48 Å
O ×4; neighbours 1 S at 1.48 Å
O ×4; neighbours 1 S at 1.47 Å, 2 Cu at 2.27–2.36 Å
O ×4; neighbours 1 S at 1.49 Å, 1 Cu at 1.98 Å
O ×4; neighbours 1 S at 1.49 Å, 1 Cu at 1.95 Å
O ×4; neighbours 1 S at 1.48 Å, 1 Cu at 1.93 Å
O ×4; neighbours 1 S at 1.44 Å
O ×4; neighbours 2 H at 0.98 Å, 1 Cu at 1.97 Å
O ×4; neighbours 2 H at 0.98 Å, 1 Cu at 1.98 Å
Volume 298.6 Å³ per formula unit, formation energy -2809 kJ/mol

### CuH7C3N3SO4
Space group P2_1/c (No. 14), 76 atoms in the conventional cell
Cell: a = 5.403 Å, b = 17.080 Å, c = 9.403 Å, β = 97.44 °
Cu ×4; neighbours 2 O at 1.98–2.43 Å, 2 N at 1.99 Å, 1 S at 2.29 Å
H ×4; neighbours 1 C at 1.08 Å
H ×4; neighbours 1 H at 0.74 Å
H ×4; neighbours 1 N at 1.03 Å
H ×4; neighbours 1 N at 1.03 Å
H ×4; neighbours 1 H at 0.74 Å
H ×4; neighbours 1 O at 0.96 Å
H ×4; neighbours 1 O at 0.97 Å
C ×4; neighbours 1 N at 1.30 Å, 1 O at 1.35 Å, 1 S at 1.70 Å
C ×4; neighbours 1 H at 1.08 Å, 1 N at 1.30 Å, 1 C at 1.48 Å
C ×4; neighbours 2 O at 1.24–1.29 Å, 1 C at 1.48 Å
S ×4; neighbours 1 C at 1.70 Å, 1 Cu at 2.29 Å
N ×4; neighbours 1 C at 1.30 Å, 1 N at 1.33 Å, 1 Cu at 2.00 Å
N ×4; neighbours 1 N at 1.33 Å, 1 O at 1.44 Å, 1 Cu at 1.99 Å
N ×4; neighbours 2 H at 1.03 Å, 1 C at 1.30 Å
O ×4; neighbours 1 C at 1.29 Å, 1 Cu at 1.98 Å
O ×4; neighbours 1 C at 1.24 Å, 1 Cu at 2.43 Å
O ×4; neighbours 1 C at 1.35 Å, 1 N at 1.44 Å
O ×4; neighbours 2 H at 0.96 Å
Volume 215.1 Å³ per formula unit, formation energy -556 kJ/mol